Crystal structures (calculated, ±5 kJ/mol per atom)

PrPd2P2
Space group I4/mmm (No. 139), 10 atoms in the conventional cell
Cell: a = 4.126 Å, c = 9.831 Å
Pr ×2 at 0.0000 0.0000 0.0000; neighbours 10 P at 3.12–3.81 Å, 8 Pd at 3.21 Å, 4 Pr at 4.13 Å
P ×4 at 0.5000 0.5000 0.8874; neighbours 1 P at 2.21 Å, 4 Pd at 2.47 Å, 5 Pr at 3.12–3.81 Å
Pd ×4 at 0.5000 0.0000 0.7500; neighbours 4 P at 2.47 Å, 4 Pd at 2.92 Å, 4 Pr at 3.21 Å
Volume 83.7 Å³ per formula unit, formation energy −520 kJ/mol

---

Pd3P2S8
Space group P-3m1 (No. 164), 13 atoms in the conventional cell
Cell: a = 6.748 Å, c = 7.284 Å
P ×2 at 0.6667 0.3333 0.6671; neighbours 4 S at 1.91–2.11 Å
Pd ×3 at 0.5000 0.5000 0.0000; neighbours 4 S at 2.34 Å
S ×6 at 0.1770 0.8230 0.1884; neighbours 1 P at 2.11 Å, 2 Pd at 2.34 Å
S ×2 at 0.3333 0.6667 0.5949; neighbours 1 P at 1.91 Å
Volume 287.3 Å³ per formula unit, formation energy −459 kJ/mol

---

PdPSe
Space group Pbcn (No. 60), 24 atoms in the conventional cell
Cell: a = 13.678 Å, b = 5.804 Å, c = 5.841 Å
P ×8 at 0.5787 0.6239 0.2858; neighbours 1 P at 2.19 Å, 1 Se at 2.27 Å, 2 Pd at 2.29 Å
Pd ×8 at 0.8906 0.7587 0.1545; neighbours 2 P at 2.29 Å, 2 Se at 2.45–2.46 Å
Se ×8 at 0.8439 0.3658 0.0394; neighbours 1 P at 2.27 Å, 2 Pd at 2.45–2.46 Å
Volume 58.0 Å³ per formula unit, formation energy −126 kJ/mol

---

SmPd2P2
Space group I4/mmm (No. 139), 10 atoms in the conventional cell
Cell: a = 4.095 Å, c = 9.796 Å
Sm ×2 at 0.5000 0.5000 0.5000; neighbours 10 P at 3.10–3.80 Å, 8 Pd at 3.19 Å, 4 Sm at 4.09 Å
P ×4 at 0.0000 0.0000 0.3880; neighbours 1 P at 2.19 Å, 4 Pd at 2.45 Å, 5 Sm at 3.10–3.80 Å
Pd ×4 at 0.0000 0.5000 0.2500; neighbours 4 P at 2.45 Å, 4 Pd at 2.90 Å, 4 Sm at 3.19 Å
Volume 82.1 Å³ per formula unit, formation energy −509 kJ/mol


### Sr4Pd5P5
Space group Cmcm (No. 63), 56 atoms in the conventional cell
Cell: a = 4.154 Å, b = 31.330 Å, c = 8.533 Å
Sr ×8 at 0.0000 0.8065 0.0046
Sr ×8 at 0.0000 0.5795 0.5006
P ×4 at 0.5000 0.7711 0.7500
P ×4 at 0.5000 0.5422 0.7500
P ×4 at 0.5000 0.5436 0.2500
P ×4 at 0.0000 0.6569 0.2500
P ×4 at 0.5000 0.8437 0.2500
Pd ×4 at 0.0000 0.7338 0.7500
Pd ×4 at 0.0000 0.0000 0.0000
Pd ×4 at 0.0000 0.8801 0.7500
Pd ×4 at 0.5000 0.6178 0.7500
Pd ×4 at 0.5000 0.9998 0.7500
Volume 277.6 Å³ per formula unit, formation energy −1366 kJ/mol

---

### SrPd2P2
Space group I4/mmm (No. 139), 10 atoms in the conventional cell
Cell: a = 4.206 Å, c = 9.747 Å
Sr ×2 at 0.5000 0.5000 0.5000
P ×4 at 0.0000 0.0000 0.6136
Pd ×4 at 0.5000 0.0000 0.7500
Volume 86.2 Å³ per formula unit, formation energy −422 kJ/mol
Same arrangement of atoms: UPt2Ge2, LuRu2Si2, SrAu2Ge2, LaCu2Ge2